# Relaxed crystal structure (computed, from a machine-learned potential, ±0.03 eV per atom)

Li6Cr3WP6O24
Space group P1 (No. 1), 40 atoms in the conventional cell
Cell: a = 8.254 Å, b = 8.263 Å, c = 8.892 Å, α = 62.48 °, β = 89.85 °, γ = 60.05 °
Li ×1 at 0.9285 0.3909 0.8686; neighbours 4 O at 1.94–2.08 Å
Li ×1 at 0.6786 0.0547 0.8626; neighbours 4 O at 1.90–2.06 Å
Li ×1 at 0.2678 0.9095 0.6444; neighbours 4 O at 1.98–2.31 Å
Li ×1 at 0.3395 0.9251 0.1314; neighbours 4 O at 1.89–2.04 Å
Li ×1 at 0.0916 0.5910 0.1290; neighbours 4 O at 1.92–2.06 Å
Li ×1 at 0.7539 0.0646 0.3640; neighbours 4 O at 1.94–2.27 Å
Cr ×1 at 0.8653 0.2732 0.5685; neighbours 6 O at 1.94–2.03 Å
Cr ×1 at 0.6632 0.6860 0.9591; neighbours 6 O at 1.95–2.01 Å
Cr ×1 at 0.3604 0.2920 0.0406; neighbours 6 O at 1.97–2.03 Å
P ×1 at 0.5528 0.4893 0.7531; neighbours 4 O at 1.52–1.54 Å
P ×1 at 0.2602 0.1944 0.7546; neighbours 4 O at 1.50–1.57 Å
P ×1 at 0.9679 0.7789 0.7571; neighbours 4 O at 1.52–1.54 Å
P ×1 at 0.0549 0.2066 0.2458; neighbours 4 O at 1.52 Å
P ×1 at 0.7531 0.7787 0.2476; neighbours 4 O at 1.50–1.57 Å
P ×1 at 0.4814 0.4805 0.2468; neighbours 4 O at 1.52–1.54 Å
W ×1 at 0.1573 0.7055 0.4287; neighbours 6 O at 2.02–2.10 Å
O ×1 at 0.4981 0.6702 0.1152; neighbours 1 P at 1.54 Å, 1 Li at 1.92 Å, 1 Cr at 1.95 Å
O ×1 at 0.8583 0.3679 0.0989; neighbours 1 P at 1.54 Å, 1 Cr at 1.95 Å, 1 Li at 2.08 Å
O ×1 at 0.7589 0.3740 0.7348; neighbours 1 P at 1.53 Å, 1 Li at 1.94 Å, 1 Cr at 2.01 Å
O ×1 at 0.8022 0.7469 0.0891; neighbours 1 P at 1.57 Å, 2 Li at 2.00–2.06 Å, 1 Cr at 2.01 Å
O ×1 at 0.5255 0.6436 0.8154; neighbours 1 P at 1.53 Å, 1 Cr at 1.97 Å, 1 Li at 1.98 Å
O ×1 at 0.3973 0.6416 0.5739; neighbours 1 P at 1.52 Å, 1 W at 2.05 Å, 1 Li at 2.31 Å
O ×1 at 0.1348 0.1185 0.7244; neighbours 1 P at 1.53 Å, 1 Li at 1.98 Å, 1 Cr at 2.01 Å
O ×1 at 0.4771 0.0118 0.8086; neighbours 1 P at 1.53 Å, 1 Li at 1.97 Å, 1 Cr at 1.99 Å
O ×1 at 0.8353 0.6943 0.8026; neighbours 1 P at 1.53 Å, 1 Li at 1.98 Å, 1 Cr at 1.99 Å
O ×1 at 0.0306 0.1628 0.4279; neighbours 1 P at 1.52 Å, 1 Cr at 2.01 Å, 1 Li at 2.03 Å
O ×1 at 0.1480 0.9894 0.2505; neighbours 1 P at 1.54 Å, 1 Li at 1.89 Å, 1 W at 2.10 Å
O ×1 at 0.8055 0.5667 0.4097; neighbours 1 P at 1.50 Å, 1 Cr at 1.94 Å
O ×1 at 0.2089 0.4039 0.5905; neighbours 1 P at 1.50 Å, 1 W at 2.02 Å
O ×1 at 0.8757 0.9991 0.7457; neighbours 1 P at 1.53 Å, 1 Li at 1.90 Å, 1 Cr at 2.03 Å
O ×1 at 0.9909 0.8192 0.5756; neighbours 1 P at 1.52 Å, 1 Li at 2.00 Å, 1 W at 2.08 Å
O ×1 at 0.1880 0.2904 0.1995; neighbours 1 P at 1.53 Å, 1 Li at 1.95 Å, 1 Cr at 2.00 Å
O ×1 at 0.5366 0.9638 0.1910; neighbours 1 P at 1.53 Å, 1 Li at 1.93 Å, 1 Cr at 1.99 Å
O ×1 at 0.8741 0.8597 0.2778; neighbours 1 P at 1.53 Å, 1 Li at 1.99 Å, 1 W at 2.09 Å
O ×1 at 0.6369 0.3334 0.4256; neighbours 1 P at 1.52 Å, 1 Cr at 1.98 Å, 1 Li at 2.27 Å
O ×1 at 0.5090 0.3254 0.1852; neighbours 1 P at 1.53 Å, 1 Li at 1.94 Å, 1 Cr at 1.98 Å
O ×1 at 0.2158 0.2326 0.9108; neighbours 1 P at 1.57 Å, 2 Li at 1.98–2.04 Å, 1 Cr at 2.03 Å
O ×1 at 0.2724 0.5946 0.2610; neighbours 1 P at 1.54 Å, 1 Li at 1.92 Å, 1 W at 2.09 Å
O ×1 at 0.1662 0.6142 0.9025; neighbours 1 P at 1.54 Å, 1 Cr at 1.97 Å, 1 Li at 2.06 Å
O ×1 at 0.5264 0.3062 0.8820; neighbours 1 P at 1.54 Å, 1 Li at 1.91 Å, 1 Cr at 1.97 Å
Volume 445.0 Å³ per formula unit, formation energy -99.90 eV per formula unit